# Polymorphs of Li2Mn5Si4O14 (computed, ±16 kJ/mol)

a) P-1, 281.8 Å³ per formula unit, relative energy 4.1 kJ/mol; a = 5.460 Å, b = 7.454 Å, c = 7.861 Å, α = 112.8 °, β = 94.5 °, γ = 103.5 °
   Li: 5 O at 1.92–2.38 Å
   Mn: 4 to 5 O at 2.03–2.32 Å
   Si: 4 O at 1.61–1.67 Å
   O: 1 to 2 Si at 1.61–1.67 Å, 0 to 2 Li at 1.92–2.38 Å, 0 to 3 Mn at 2.03–2.32 Å
b) P1, 280.4 Å³ per formula unit, relative energy 0.0 kJ/mol; a = 5.462 Å, b = 7.416 Å, c = 7.850 Å, α = 112.7 °, β = 94.2 °, γ = 103.5 °
   Li: 5 O at 1.91–2.47 Å
   Mn: 5 O at 2.01–2.36 Å
   Si: 4 O at 1.61–1.67 Å
   O: 1 to 2 Si at 1.61–1.67 Å, 0 to 2 Li at 1.91–2.47 Å, 0 to 3 Mn at 2.01–2.36 Å

---

# Polymorphs of Mn4Si7 (±1.7 kcal/mol)

a) Pcca, 130.8 Å³ per formula unit, relative energy 0.0 kcal/mol; a = 5.488 Å, b = 5.490 Å, c = 17.360 Å
   Mn: 8 to 10 Si at 2.28–3.24 Å, 4 Mn at 2.92–2.97 Å
   Si: 5 to 6 Mn at 2.28–3.24 Å, 0 to 3 Si at 2.42–2.58 Å
b) P-4c2, 130.7 Å³ per formula unit, relative energy 0.0 kcal/mol; a = 5.489 Å, c = 17.356 Å
   Mn: 8 to 10 Si at 2.29–3.05 Å, 4 Mn at 2.93–2.97 Å
   Si: 5 Mn at 2.29–3.05 Å, 1 to 4 Si at 2.42–2.66 Å

---

# Polymorphs of Li4MnSi2O7 (±9 kJ/mol)

A) C2, 140.5 Å³ per formula unit, relative energy 16.7 kJ/mol; a = 9.326 Å, b = 4.517 Å, c = 6.821 Å, β = 102.1 °
   Li: 4 O at 1.89–2.15 Å
   Mn: 4 O at 2.04 Å
   Si: 4 O at 1.60–1.70 Å
   O: 1 to 2 Si at 1.60–1.70 Å, 2 to 3 Li at 1.89–2.15 Å, 0 to 1 Mn at 2.04 Å

B) Cc, 142.2 Å³ per formula unit, relative energy 0.0 kJ/mol; a = 13.253 Å, b = 5.398 Å, c = 7.987 Å, β = 95.4 °
   Li: 4 O at 1.89–2.17 Å
   Mn: 4 O at 2.02–2.05 Å
   Si: 4 O at 1.60–1.71 Å
   O: 1 to 2 Si at 1.60–1.71 Å, 2 to 3 Li at 1.89–2.17 Å, 0 to 1 Mn at 2.02–2.05 Å

---

# Crystal structure (±3 kJ/mol per atom)

### Mn9Si4O18
Space group Pna2_1 (No. 33), 124 atoms in the conventional cell
Cell: a = 10.368 Å, b = 4.836 Å, c = 27.855 Å
Mn ×4; neighbours 6 O at 2.15–2.22 Å
Mn ×4; neighbours 6 O at 2.16–2.20 Å
Mn ×4; neighbours 6 O at 2.15–2.25 Å
Mn ×4; neighbours 6 O at 2.07–2.39 Å
Mn ×4; neighbours 6 O at 2.08–2.30 Å
Mn ×4; neighbours 6 O at 2.09–2.33 Å
Mn ×4; neighbours 6 O at 2.09–2.38 Å
Mn ×4; neighbours 6 O at 1.89–2.23 Å
Mn ×4; neighbours 6 O at 1.88–2.27 Å
Si ×4; neighbours 4 O at 1.61–1.65 Å
Si ×4; neighbours 4 O at 1.61–1.65 Å
Si ×4; neighbours 4 O at 1.61–1.67 Å
Si ×4; neighbours 4 O at 1.61–1.66 Å
O ×4; neighbours 1 Si at 1.61 Å, 3 Mn at 2.18–2.21 Å
O ×4; neighbours 1 Si at 1.61 Å, 3 Mn at 2.18–2.25 Å
O ×4; neighbours 1 Si at 1.65 Å, 3 Mn at 2.09–2.16 Å
O ×4; neighbours 1 Si at 1.65 Å, 3 Mn at 2.09–2.16 Å
O ×4; neighbours 1 Si at 1.63 Å, 3 Mn at 2.15–2.29 Å
O ×4; neighbours 1 Si at 1.64 Å, 3 Mn at 2.08–2.26 Å
O ×4; neighbours 1 Si at 1.63 Å, 3 Mn at 2.15–2.33 Å
O ×4; neighbours 1 Si at 1.63 Å, 3 Mn at 2.14–2.38 Å
O ×4; neighbours 1 Si at 1.61 Å, 3 Mn at 2.17–2.27 Å
O ×4; neighbours 1 Si at 1.61 Å, 3 Mn at 2.18–2.30 Å
O ×4; neighbours 1 Si at 1.66 Å, 3 Mn at 2.09–2.18 Å
O ×4; neighbours 1 Si at 1.67 Å, 3 Mn at 2.12–2.20 Å
O ×4; neighbours 1 Si at 1.63 Å, 3 Mn at 2.15–2.39 Å
O ×4; neighbours 1 Si at 1.65 Å, 3 Mn at 2.17–2.28 Å
O ×4; neighbours 1 Si at 1.65 Å, 3 Mn at 2.05–2.26 Å
O ×4; neighbours 1 Si at 1.64 Å, 3 Mn at 2.06–2.29 Å
O ×4; neighbours 3 Mn at 1.88–2.07 Å
O ×4; neighbours 3 Mn at 1.89–2.08 Å
Volume 349.1 Å³ per formula unit, formation energy -7526 kJ/mol

---

# Polymorphs of Li2Mn2Si2O7 (±8 kJ/mol)

1) Ama2, 161.4 Å³ per formula unit, relative energy 78.1 kJ/mol; a = 13.248 Å, b = 9.958 Å, c = 4.893 Å
   Li: 4 to 5 O at 2.04–2.37 Å
   Mn: 4 O at 1.98–2.07 Å
   Si: 4 O at 1.61–1.65 Å
   O: 1 to 2 Si at 1.61–1.65 Å, 0 to 2 Li at 2.04–2.37 Å, 0 to 2 Mn at 1.98–2.07 Å

2) P2_1/c, 151.3 Å³ per formula unit, relative energy 35.5 kJ/mol; a = 5.445 Å, b = 13.225 Å, c = 10.002 Å, β = 122.9 °
   Li: 3 to 4 O at 1.93–2.28 Å
   Mn: 4 to 6 O at 2.02–2.42 Å
   Si: 4 O at 1.59–1.67 Å
   O: 1 to 2 Si at 1.59–1.67 Å, 1 to 3 Mn at 2.02–2.42 Å, 0 to 2 Li at 1.93–2.28 Å

3) Ama2, 139.4 Å³ per formula unit, relative energy 0.0 kJ/mol; a = 13.177 Å, b = 8.450 Å, c = 5.009 Å
   Li: 4 O at 1.91–2.02 Å
   Mn: 5 to 6 O at 2.13–2.28 Å
   Si: 4 O at 1.60–1.68 Å
   O: 1 to 2 Si at 1.60–1.68 Å, 1 to 2 Mn at 2.13–2.28 Å, 0 to 2 Li at 1.91–2.02 Å

---

# Polymorphs of Li2Mn2Si4O11 (±12 kJ/mol)

1) P-1, 224.1 Å³ per formula unit, energy above the lowest 85.5 kJ/mol; a = 6.891 Å, b = 7.094 Å, c = 9.487 Å, α = 96.7 °, β = 103.1 °, γ = 90.8 °
   Li: 4 O at 1.84–2.14 Å
   Mn: 5 to 6 O at 2.06–2.52 Å
   Si: 4 O at 1.59–1.68 Å
   O: 1 to 2 Si at 1.59–1.68 Å, 0 to 2 Mn at 2.06–2.52 Å, 0 to 3 Li at 1.84–2.14 Å

2) P-1, 226.3 Å³ per formula unit, energy above the lowest 99.1 kJ/mol; a = 7.098 Å, b = 7.708 Å, c = 9.798 Å, α = 96.8 °, β = 102.7 °, γ = 116.6 °
   Li: 3 to 4 O at 1.79–2.00 Å
   Mn: 5 to 6 O at 2.06–2.44 Å
   Si: 4 O at 1.58–1.66 Å
   O: 1 to 2 Si at 1.58–1.66 Å, 0 to 2 Mn at 2.06–2.44 Å, 0 to 3 Li at 1.79–2.00 Å

3) P-1, 212.6 Å³ per formula unit, energy above the lowest 0.0 kJ/mol; a = 6.950 Å, b = 7.463 Å, c = 8.813 Å, α = 100.1 °, β = 100.8 °, γ = 103.5 °
   Li: 4 O at 1.94–2.24 Å
   Mn: 6 O at 2.06–2.36 Å
   Si: 4 O at 1.58–1.67 Å
   O: 1 to 2 Si at 1.58–1.67 Å, 0 to 3 Mn at 2.06–2.36 Å, 0 to 2 Li at 1.94–2.24 Å